# Crystal structures of Ca3BiAs (calculated, ±0.8 kcal/mol)

1) Pm-3m, 165.9 Å³ per formula unit, energy above the lowest 0.0 kcal/mol; a = 5.495 Å
   Ca (0.000, 0.500, 0.500): 2 As at 2.75 Å, 8 Ca at 3.89 Å, 4 Bi at 3.89 Å
   Bi (0.000, 0.000, 0.000): 12 Ca at 3.89 Å
   As (0.500, 0.500, 0.500): 6 Ca at 2.75 Å
2) Pm, 180.2 Å³ per formula unit, energy above the lowest 4.7 kcal/mol; a = 4.712 Å, b = 5.325 Å, c = 7.202 Å, β = 94.5 °
   Ca (0.482, 0.500, 0.580): 2 As at 2.94–2.96 Å, 2 Bi at 3.14 Å, 6 Ca at 3.58–3.63 Å
   Ca (0.546, 0.500, 0.085): 2 As at 2.99 Å, 2 Bi at 3.31 Å, 2 Ca at 3.60–3.63 Å
   Ca (0.997, 0.000, 0.659): 2 As at 2.92 Å, 2 Bi at 3.23 Å, 4 Ca at 3.58–3.62 Å
   Bi (0.462, 0.000, 0.349): 6 Ca at 3.14–3.31 Å
   As (0.013, 0.500, 0.827): 6 Ca at 2.92–3.00 Å

# Crystal structures of Ca3BiN (±7 meV/atom)

a) Pm-3m, 115.5 Å³ per formula unit, relative energy 0 meV/atom; a = 4.869 Å
   Ca (0.000, 0.500, 0.000): 2 N at 2.43 Å, 4 Bi at 3.44 Å, 8 Ca at 3.44 Å
   Bi (0.500, 0.500, 0.500): 12 Ca at 3.44 Å
   N (0.000, 0.000, 0.000): 6 Ca at 2.43 Å

b) Cm, 225.2 Å³ per formula unit, relative energy 875 meV/atom; a = 8.770 Å, b = 8.447 Å, c = 6.092 Å, β = 93.6 °
   Ca (0.701, 0.701, 0.595): 1 N at 2.16 Å, 2 Bi at 3.08–3.27 Å
   Ca (0.404, 0.000, 0.001): 1 N at 2.17 Å, 2 Bi at 3.08–3.27 Å
   Bi (0.507, 0.000, 0.495): 6 Ca at 3.08–3.27 Å
   N (0.186, 0.000, 0.813): 3 Ca at 2.16 Å

# Crystal structures of Ca3BiP

A) Pm-3m, 156.7 Å³ per formula unit, energy above the lowest 0 meV/atom
   Ca: 2 P at 2.70 Å, 8 Ca at 3.81 Å, 4 Bi at 3.81 Å
   Bi: 12 Ca at 3.81 Å
   P: 6 Ca at 2.70 Å

B) Cm, 156.8 Å³ per formula unit, energy above the lowest 0 meV/atom
   Ca: 2 P at 2.69–2.71 Å, 8 Ca at 3.77–3.85 Å, 4 Bi at 3.78–3.84 Å
   Ca: 2 P at 2.69 Å, 4 Bi at 3.72–3.91 Å, 8 Ca at 3.77–3.85 Å
   Bi: 12 Ca at 3.72–3.91 Å
   P: 6 Ca at 2.69–2.71 Å